Relaxed crystal structures (calculated, from a machine-learned potential, ±5 kJ/mol per atom)

RbBaPS4
Space group Pnma (No. 62), 28 atoms in the conventional cell
Cell: a = 11.461 Å, b = 6.684 Å, c = 9.964 Å
Rb ×4 at 0.9152 0.7500 0.3455; neighbours 11 S at 3.41–4.22 Å
Ba ×4 at 0.8506 0.7500 0.8945; neighbours 9 S at 3.12–3.44 Å
P ×4 at 0.6829 0.7500 0.6081; neighbours 4 S at 2.03 Å
S ×8 at 0.7851 0.9980 0.6166; neighbours 1 P at 2.03 Å, 2 Ba at 3.19–3.31 Å, 3 Rb at 3.50–3.84 Å
S ×4 at 0.5795 0.7500 0.7753; neighbours 1 P at 2.04 Å, 2 Ba at 3.12–3.33 Å, 3 Rb at 3.41–4.22 Å
S ×4 at 0.5883 0.7500 0.4340; neighbours 1 P at 2.04 Å, 3 Ba at 3.21–3.44 Å, 2 Rb at 3.42–3.85 Å
Volume 190.8 Å³ per formula unit, formation energy -965 kJ/mol

---

Rb2Li14Pb3O14
Space group Immm (No. 71), 66 atoms in the conventional cell
Cell: a = 7.227 Å, b = 7.905 Å, c = 12.732 Å
Rb ×4 at 0.7321 0.0000 0.0000; neighbours 10 O at 3.06–3.41 Å
Li ×4 at 0.0000 0.3417 0.0000; neighbours 4 O at 1.92–1.94 Å
Li ×8 at 0.0000 0.6451 0.2692; neighbours 4 O at 1.88–2.09 Å
Li ×16 at 0.7275 0.8436 0.3655; neighbours 4 O at 1.93–2.12 Å
Pb ×4 at 0.0000 0.0000 0.2278; neighbours 6 O at 2.11–2.36 Å
Pb ×2 at 0.0000 0.0000 0.5000; neighbours 6 O at 2.13–2.19 Å
O ×8 at 0.2900 0.0000 0.2488; neighbours 4 Li at 1.92–1.94 Å, 1 Pb at 2.11 Å, 1 Rb at 3.17 Å
O ×4 at 0.2059 0.5000 0.0000; neighbours 6 Li at 1.94–2.12 Å, 1 Pb at 2.13 Å
O ×8 at 0.0000 0.8141 0.3730; neighbours 3 Li at 1.88–1.99 Å, 2 Pb at 2.19–2.36 Å, 2 Rb at 3.41 Å
O ×8 at 0.0000 0.7833 0.1290; neighbours 4 Li at 1.92–2.09 Å, 1 Pb at 2.13 Å, 2 Rb at 3.06 Å
Volume 363.7 Å³ per formula unit, formation energy -5793 kJ/mol

---

ScPd2Ag
Space group I-4m2 (No. 119), 8 atoms in the conventional cell
Cell: a = 3.914 Å, c = 8.360 Å
Sc ×2 at 0.0000 0.5000 0.7500; neighbours 8 Pd at 2.77–2.86 Å, 4 Ag at 2.86 Å, 4 Sc at 3.91 Å
Ag ×2 at 0.0000 0.0000 0.5000; neighbours 8 Pd at 2.77–2.86 Å, 4 Sc at 2.86 Å
Pd ×2 at 0.5000 0.5000 0.5000; neighbours 4 Ag at 2.77 Å, 4 Pd at 2.86 Å, 4 Sc at 2.86 Å
Pd ×2 at 0.5000 0.0000 0.7500; neighbours 4 Sc at 2.77 Å, 4 Ag at 2.86 Å, 4 Pd at 2.86 Å
Volume 64.0 Å³ per formula unit, formation energy -259 kJ/mol

---

Pr2Rh2Cd
Space group P4/mbm (No. 127), 10 atoms in the conventional cell
Cell: a = 7.557 Å, c = 3.844 Å
Pr ×4 at 0.1678 0.6678 0.5000; neighbours 6 Rh at 2.84–3.01 Å, 4 Cd at 3.41 Å, 7 Pr at 3.59–3.98 Å
Cd ×2 at 0.5000 0.5000 0.0000; neighbours 4 Rh at 2.94 Å, 8 Pr at 3.41 Å
Rh ×4 at 0.6363 0.1363 0.0000; neighbours 6 Pr at 2.84–3.01 Å, 1 Rh at 2.91 Å, 2 Cd at 2.94 Å
Volume 109.7 Å³ per formula unit, formation energy -307 kJ/mol

---

ScIrSi
Space group Pnma (No. 62), 12 atoms in the conventional cell
Cell: a = 6.407 Å, b = 4.033 Å, c = 7.288 Å
Sc ×4 at 0.5127 0.2500 0.6860; neighbours 6 Si at 2.76–3.48 Å, 6 Ir at 2.88–3.05 Å, 6 Sc at 3.34–4.03 Å
Si ×4 at 0.7889 0.2500 0.3782; neighbours 4 Ir at 2.43–2.46 Å, 6 Sc at 2.76–3.48 Å
Ir ×4 at 0.6609 0.2500 0.0592; neighbours 4 Si at 2.43–2.46 Å, 6 Sc at 2.88–3.05 Å, 2 Ir at 3.01 Å
Volume 47.1 Å³ per formula unit, formation energy -334 kJ/mol

---

LiBeP
Space group P4/nmm (No. 129), 6 atoms in the conventional cell, origin choice 2
Cell: a = 3.593 Å, c = 5.974 Å
Li ×2 at 0.7500 0.7500 0.3547; neighbours 5 P at 2.55–2.67 Å, 4 Be at 2.78 Å, 4 Li at 3.08 Å
Be ×2 at 0.7500 0.2500 0.0000; neighbours 4 P at 2.22 Å, 4 Li at 2.78 Å
P ×2 at 0.7500 0.7500 0.7816; neighbours 4 Be at 2.22 Å, 5 Li at 2.55–2.67 Å
Volume 38.6 Å³ per formula unit, formation energy -200 kJ/mol